Relaxed crystal structures (computed, machine-learned potential, ±0.05 eV per atom)

### LiWPO5
Space group C2/c (No. 15), 64 atoms in the conventional cell
Cell: a = 13.827 Å, b = 5.310 Å, c = 10.639 Å, β = 114.00 °
Li ×4 at 0.2500 0.2500 0.5000; neighbours 6 O at 2.06–2.19 Å
Li ×4 at 0.5000 0.0000 0.5000; neighbours 6 O at 2.02–2.29 Å
P ×8 at 0.3752 0.4943 0.3155; neighbours 4 O at 1.53–1.54 Å
W ×4 at 0.5000 0.9901 0.2500; neighbours 6 O at 1.88–2.08 Å
W ×4 at 0.2500 0.7500 0.5000; neighbours 6 O at 1.98–2.08 Å
O ×8 at 0.2018 0.0026 0.3362; neighbours 1 P at 1.53 Å, 1 Li at 2.06 Å, 1 W at 2.08 Å
O ×8 at 0.3196 0.4986 0.4133; neighbours 1 P at 1.53 Å, 1 Li at 2.06 Å, 1 W at 2.07 Å
O ×8 at 0.3752 0.9682 0.5893; neighbours 2 W at 1.88–1.98 Å, 2 Li at 2.19–2.29 Å
O ×8 at 0.4458 0.7312 0.3462; neighbours 1 P at 1.54 Å, 1 W at 2.03 Å, 1 Li at 2.07 Å
O ×8 at 0.4404 0.2519 0.3454; neighbours 1 P at 1.53 Å, 1 Li at 2.02 Å, 1 W at 2.08 Å
Volume 89.2 Å³ per formula unit, formation energy -18.12 eV per formula unit

### Ti3Sb2P6O24
Space group R3 (No. 146), 105 atoms in the conventional cell
Cell: a = 8.333 Å, c = 22.607 Å
Ti ×3 at 0.0000 0.0000 0.8584; neighbours 6 O at 1.88–2.00 Å
Ti ×3 at 0.6667 0.3333 0.9841; neighbours 6 O at 1.89–1.91 Å
Ti ×3 at 0.6667 0.3333 0.6674; neighbours 6 O at 1.80–2.29 Å
Sb ×3 at 0.3333 0.6667 0.7044; neighbours 3 O at 1.97 Å
Sb ×3 at 0.6667 0.3333 0.8165; neighbours 3 O at 2.14 Å
P ×9 at 0.2913 0.2760 0.7528; neighbours 4 O at 1.50–1.57 Å
P ×9 at 0.6415 0.6449 0.9106; neighbours 4 O at 1.49–1.59 Å
O ×9 at 0.8432 0.0514 0.6993; neighbours 1 P at 1.50 Å, 1 Ti at 1.91 Å
O ×9 at 0.7889 0.8507 0.9042; neighbours 1 P at 1.54 Å, 1 Ti at 1.88 Å
O ×9 at 0.5456 0.5472 0.8555; neighbours 1 P at 1.49 Å
O ×9 at 0.7396 0.5502 0.9391; neighbours 1 P at 1.53 Å, 1 Ti at 1.89 Å
O ×9 at 0.2200 0.1666 0.8091; neighbours 1 P at 1.50 Å, 1 Ti at 2.00 Å
O ×9 at 0.2601 0.4443 0.7529; neighbours 1 P at 1.55 Å, 1 Sb at 1.97 Å
O ×9 at 0.5046 0.3511 0.7464; neighbours 1 P at 1.57 Å, 1 Sb at 2.14 Å, 1 Ti at 2.29 Å
O ×9 at 0.3488 0.8603 0.9608; neighbours 1 P at 1.59 Å, 1 Ti at 1.80 Å
Volume 453.2 Å³ per formula unit, formation energy -87.85 eV per formula unit

### Ce3S2O3
Space group Pnma (No. 62), 32 atoms in the conventional cell
Cell: a = 6.807 Å, b = 3.940 Å, c = 21.401 Å
Ce ×4 at 0.7259 0.2500 0.4735; neighbours 4 O at 2.30–2.42 Å, 3 S at 2.95 Å
Ce ×4 at 0.7938 0.2500 0.1332; neighbours 4 O at 2.16–2.30 Å, 4 S at 2.78–3.33 Å
Ce ×4 at 0.7837 0.2500 0.8091; neighbours 4 O at 2.40–3.24 Å, 5 S at 2.93–3.05 Å
S ×4 at 0.5137 0.2500 0.2276; neighbours 6 Ce at 2.78–3.33 Å
S ×4 at 0.0002 0.2500 0.5806; neighbours 6 Ce at 2.95–3.05 Å
O ×4 at 0.6308 0.2500 0.3702; neighbours 4 Ce at 2.30–2.44 Å
O ×4 at 0.8701 0.2500 0.0290; neighbours 4 Ce at 2.29–2.42 Å
O ×4 at 0.6282 0.2500 0.6660; neighbours 4 Ce at 2.16–3.24 Å
Volume 143.5 Å³ per formula unit, formation energy -26.42 eV per formula unit

### YCd2
Space group P6/mmm (No. 191), 3 atoms in the conventional cell
Cell: a = 4.854 Å, c = 3.492 Å
Y ×1 at 0.0000 0.0000 0.0000; neighbours 12 Cd at 3.30 Å, 2 Y at 3.49 Å
Cd ×2 at 0.6667 0.3333 0.5000; neighbours 5 Cd at 2.80–3.49 Å, 6 Y at 3.30 Å
Volume 71.2 Å³ per formula unit, formation energy -1.11 eV per formula unit

### RbVPO6
Space group Pbca (No. 61), 72 atoms in the conventional cell
Cell: a = 6.830 Å, b = 8.997 Å, c = 17.144 Å
Rb ×8 at 0.7711 0.7408 0.4063; neighbours 12 O at 2.84–3.74 Å
V ×8 at 0.4989 0.0353 0.7429; neighbours 5 O at 1.60–1.97 Å
P ×8 at 0.2850 0.9494 0.9007; neighbours 4 O at 1.53 Å
O ×8 at 0.3319 0.7892 0.9246; neighbours 1 P at 1.53 Å, 2 Rb at 2.96–3.03 Å
O ×8 at 0.2690 0.0057 0.9846; neighbours 1 P at 1.53 Å, 2 Rb at 2.84–3.03 Å
O ×8 at 0.5914 0.9624 0.6440; neighbours 1 P at 1.53 Å, 1 V at 1.93 Å, 2 Rb at 2.98–3.74 Å
O ×8 at 0.9519 0.0217 0.6455; neighbours 1 P at 1.53 Å, 1 V at 1.94 Å, 2 Rb at 2.99–3.33 Å
O ×8 at 0.4946 0.7881 0.2667; neighbours 1 V at 1.60 Å, 2 Rb at 3.08–3.36 Å
O ×8 at 0.7348 0.0173 0.2769; neighbours 2 V at 1.70–1.97 Å, 2 Rb at 2.99–3.34 Å
Volume 131.7 Å³ per formula unit, formation energy -19.92 eV per formula unit

### Pb3WCl2O5
Space group Cmcm (No. 63), 44 atoms in the conventional cell
Cell: a = 5.572 Å, b = 12.992 Å, c = 10.969 Å
Pb ×4 at 0.5000 0.0986 0.2500; neighbours 5 O at 2.61–2.63 Å, 4 Cl at 2.94–3.03 Å
Pb ×8 at 0.5000 0.3487 0.0325; neighbours 4 O at 2.40–2.43 Å, 4 Cl at 3.32–3.50 Å
W ×4 at 0.5000 0.2354 0.7500; neighbours 5 O at 1.71–1.91 Å, 1 Cl at 3.10 Å
Cl ×4 at 0.5000 0.4740 0.7500; neighbours 6 Pb at 2.94–3.50 Å, 1 W at 3.10 Å
Cl ×4 at 0.0000 0.5000 0.0000; neighbours 6 Pb at 3.03–3.43 Å
O ×4 at 0.0000 0.3963 0.2500; neighbours 1 W at 1.71 Å, 1 Pb at 2.63 Å
O ×16 at 0.7655 0.2292 0.1297; neighbours 1 W at 1.91 Å, 3 Pb at 2.40–2.61 Å
Volume 198.5 Å³ per formula unit, formation energy -18.13 eV per formula unit

### Ca3Al4Si8Cl2O24
Space group P1 (No. 1), 41 atoms in the conventional cell
Cell: a = 9.046 Å, b = 9.076 Å, c = 9.094 Å, α = 103.80 °, β = 101.92 °, γ = 100.50 °
Ca ×1 at 0.8896 0.9570 0.8766; neighbours 8 O at 2.31–3.12 Å
Ca ×1 at 0.2363 0.3297 0.2981; neighbours 4 O at 2.33–2.56 Å, 1 Cl at 2.61 Å
Ca ×1 at 0.4648 0.5274 0.8454; neighbours 3 O at 2.40–2.72 Å, 2 Cl at 2.62–2.69 Å
Al ×1 at 0.6318 0.0964 0.8262; neighbours 4 O at 1.70–1.93 Å, 1 Cl at 2.49 Å
Al ×1 at 0.9259 0.1332 0.3121; neighbours 4 O at 1.69–1.78 Å
Al ×1 at 0.1234 0.3639 0.8855; neighbours 4 O at 1.70–1.80 Å
Al ×1 at 0.8823 0.6896 0.0949; neighbours 4 O at 1.71–1.84 Å
Si ×1 at 0.8556 0.0854 0.6065; neighbours 4 O at 1.57–1.69 Å
Si ×1 at 0.3292 0.1580 0.9366; neighbours 4 O at 1.54–1.68 Å
Si ×1 at 0.9163 0.3487 0.1049; neighbours 4 O at 1.58–1.65 Å
Si ×1 at 0.1161 0.7065 0.8746; neighbours 4 O at 1.60–1.63 Å
Si ×1 at 0.6669 0.8889 0.0562; neighbours 4 O at 1.60–1.64 Å
Si ×1 at 0.1066 0.9093 0.6626; neighbours 4 O at 1.60–1.66 Å
Si ×1 at 0.3757 0.9715 0.1490; neighbours 4 O at 1.60–1.68 Å
Si ×1 at 0.1680 0.9487 0.3661; neighbours 4 O at 1.58–1.64 Å
Cl ×1 at 0.6131 0.3267 0.7262; neighbours 1 Al at 2.49 Å, 1 Ca at 2.62 Å
Cl ×1 at 0.3710 0.5560 0.5551; neighbours 2 Ca at 2.61–2.69 Å
O ×1 at 0.8468 0.9842 0.1367; neighbours 1 Si at 1.62 Å, 1 Al at 1.74 Å, 1 Ca at 2.44 Å
O ×1 at 0.7133 0.0270 0.6740; neighbours 1 Si at 1.60 Å, 1 Al at 1.74 Å, 1 Ca at 2.46 Å
O ×1 at 0.1208 0.1145 0.3670; neighbours 1 Si at 1.64 Å, 1 Al at 1.78 Å, 1 Ca at 2.33 Å
O ×1 at 0.3484 0.1418 0.1192; neighbours 2 Si at 1.68 Å, 1 Ca at 2.56 Å
O ×1 at 0.8163 0.1117 0.4392; neighbours 1 Si at 1.57 Å, 1 Al at 1.69 Å
O ×1 at 0.4571 0.0986 0.8679; neighbours 1 Si at 1.54 Å, 1 Al at 1.70 Å
O ×1 at 0.3153 0.3305 0.9270; neighbours 1 Si at 1.61 Å, 1 Al at 1.80 Å, 1 Ca at 2.40 Å
O ×1 at 0.9639 0.3133 0.2740; neighbours 1 Si at 1.63 Å, 1 Al at 1.74 Å, 1 Ca at 2.40 Å
O ×1 at 0.8018 0.1956 0.9772; neighbours 1 Si at 1.60 Å, 1 Al at 1.76 Å, 1 Ca at 2.48 Å
O ×1 at 0.9851 0.2289 0.7341; neighbours 1 Si at 1.61 Å, 1 Al at 1.70 Å, 1 Ca at 3.12 Å
O ×1 at 0.0890 0.3650 0.0674; neighbours 1 Si at 1.65 Å, 1 Al at 1.74 Å, 1 Ca at 2.37 Å
O ×1 at 0.1703 0.5466 0.8577; neighbours 1 Si at 1.60 Å, 1 Al at 1.73 Å, 1 Ca at 2.72 Å
O ×1 at 0.8558 0.5013 0.1059; neighbours 1 Si at 1.58 Å, 1 Al at 1.71 Å
O ×1 at 0.9603 0.7235 0.9334; neighbours 1 Si at 1.63 Å, 1 Al at 1.82 Å, 1 Ca at 2.46 Å
O ×1 at 0.2634 0.8364 0.0005; neighbours 2 Si at 1.60–1.62 Å
O ×1 at 0.0952 0.7469 0.7072; neighbours 2 Si at 1.61–1.63 Å
O ×1 at 0.6798 0.7090 0.0464; neighbours 1 Si at 1.64 Å, 1 Al at 1.84 Å, 1 Ca at 2.40 Å
O ×1 at 0.0308 0.8042 0.2593; neighbours 1 Si at 1.58 Å, 1 Al at 1.74 Å
O ×1 at 0.5496 0.9519 0.1559; neighbours 2 Si at 1.61–1.63 Å
O ×1 at 0.2122 0.9371 0.5462; neighbours 2 Si at 1.60–1.64 Å
O ×1 at 0.9336 0.9295 0.6007; neighbours 2 Si at 1.61–1.69 Å, 1 Ca at 2.58 Å
O ×1 at 0.6308 0.9037 0.8811; neighbours 1 Si at 1.60 Å, 1 Al at 1.93 Å, 1 Ca at 2.31 Å
O ×1 at 0.3279 0.9631 0.3075; neighbours 2 Si at 1.60–1.64 Å
O ×1 at 0.1602 0.0388 0.8381; neighbours 2 Si at 1.64–1.66 Å, 1 Ca at 2.55 Å
Volume 688.2 Å³ per formula unit, formation energy -129.52 eV per formula unit

### Dy3Co11B4
Space group P6/mmm (No. 191), 18 atoms in the conventional cell
Cell: a = 5.027 Å, c = 9.738 Å
Dy ×2 at 0.0000 0.0000 0.6582; neighbours 12 Co at 2.86–2.95 Å, 6 B at 2.90 Å, 2 Dy at 3.08–3.33 Å
Dy ×1 at 0.0000 0.0000 0.0000; neighbours 18 Co at 2.90–3.19 Å, 2 Dy at 3.33 Å
Co ×3 at 0.5000 0.0000 0.5000; neighbours 4 B at 2.06 Å, 6 Co at 2.51–2.90 Å, 4 Dy at 2.95 Å
Co ×6 at 0.0000 0.5000 0.2020; neighbours 2 B at 2.04 Å, 7 Co at 2.44–2.90 Å, 4 Dy at 2.86–3.19 Å
Co ×2 at 0.6667 0.3333 0.0000; neighbours 9 Co at 2.44–2.90 Å, 3 Dy at 2.90 Å
B ×4 at 0.6667 0.3333 0.6502; neighbours 6 Co at 2.04–2.06 Å, 3 Dy at 2.90 Å
Volume 213.1 Å³ per formula unit, formation energy -6.14 eV per formula unit
Same arrangement of atoms: Tm3Co11B4, Lu3Co11B4, Er3Co11B4, Tb3Co11B4


Crystal structures of Li3WP2O8 (±7 meV/atom)

1) P2_1/c, 139.2 Å³ per formula unit, relative energy 4 meV/atom; a = 4.976 Å, b = 18.095 Å, c = 7.772 Å, β = 127.3 °
   Li: 4 to 5 O at 1.96–2.26 Å
   P: 4 O at 1.50–1.56 Å
   W: 6 O at 2.10–2.15 Å
   O: 1 P at 1.50–1.56 Å, 1 to 3 Li at 1.96–2.26 Å, 0 to 1 W at 2.10–2.15 Å
2) C2/m, 138.9 Å³ per formula unit, relative energy 0 meV/atom; a = 8.290 Å, b = 5.493 Å, c = 6.098 Å, β = 90.2 °
   Li: 4 to 6 O at 1.90–2.21 Å
   P: 4 O at 1.50–1.56 Å
   W: 6 O at 2.11–2.13 Å
   O: 1 P at 1.50–1.56 Å, 1 to 2 Li at 1.90–2.21 Å, 0 to 1 W at 2.11–2.13 Å


Crystal structures of W5P2O19 (±4 kcal/mol)

a) P2_1/c, 353.4 Å³ per formula unit, energy above the lowest 0.0 kcal/mol
   P: 4 O at 1.52 Å
   W: 6 O at 1.81–2.02 Å
   O: 1 to 2 W at 1.81–2.02 Å, 0 to 1 P at 1.52 Å
b) P2_1, 353.6 Å³ per formula unit, energy above the lowest 0.1 kcal/mol
   P: 4 O at 1.51–1.53 Å
   W: 6 O at 1.80–2.03 Å
   O: 1 to 2 W at 1.80–2.03 Å, 0 to 1 P at 1.51–1.53 Å


Crystal structures of LiW2P3O13 (±3 kcal/mol)

a) P-1, 251.3 Å³ per formula unit, energy above the lowest 3.1 kcal/mol; a = 6.377 Å, b = 7.451 Å, c = 11.105 Å, α = 75.9 °, β = 85.8 °, γ = 79.3 °
   Li: 4 O at 1.91–2.20 Å
   P: 4 O at 1.49–1.61 Å
   W: 6 O at 1.68–2.23 Å
   O: 0 to 2 P at 1.49–1.61 Å, 0 to 1 W at 1.68–2.23 Å, 0 to 1 Li at 1.91–2.20 Å

b) P2_1, 280.1 Å³ per formula unit, energy above the lowest 10.3 kcal/mol; a = 6.354 Å, b = 19.285 Å, c = 9.630 Å, β = 108.3 °
   Li: 3 to 4 O at 1.95–2.11 Å
   P: 4 O at 1.50–1.60 Å
   W: 6 O at 1.69–2.24 Å
   O: 0 to 2 P at 1.50–1.60 Å, 0 to 1 W at 1.69–2.24 Å, 0 to 1 Li at 1.95–2.11 Å

c) P2_1/c, 241.5 Å³ per formula unit, energy above the lowest 0.0 kcal/mol; a = 6.374 Å, b = 22.186 Å, c = 8.602 Å, β = 127.4 °
   Li: 3 O at 1.97–2.16 Å
   P: 4 O at 1.50–1.60 Å
   W: 6 O at 1.69–2.27 Å
   O: 0 to 2 P at 1.50–1.60 Å, 0 to 1 W at 1.69–2.27 Å, 0 to 1 Li at 1.97–2.16 Å

d) P2_1/c, 270.8 Å³ per formula unit, energy above the lowest 8.1 kcal/mol; a = 9.162 Å, b = 19.039 Å, c = 6.349 Å, β = 102.0 °
   Li: 5 O at 2.04–2.43 Å
   P: 4 O at 1.50–1.59 Å
   W: 6 O at 1.71–2.09 Å
   O: 0 to 2 P at 1.50–1.59 Å, 0 to 1 W at 1.71–2.09 Å, 0 to 2 Li at 2.04–2.43 Å


Crystal structures of LiW2P3O12 (±12 kJ/mol)

a) P2_1/c, 224.3 Å³ per formula unit, energy above the lowest 0.0 kJ/mol
   Li: 4 O at 1.95–2.01 Å
   P: 4 O at 1.50–1.55 Å
   W: 6 O at 1.95–2.08 Å
   O: 1 P at 1.50–1.55 Å, 1 W at 1.95–2.08 Å, 0 to 1 Li at 1.95–2.01 Å
b) P-1, 232.1 Å³ per formula unit, energy above the lowest 6.6 kJ/mol
   Li: 5 O at 1.93–2.45 Å
   P: 4 O at 1.49–1.55 Å
   W: 6 O at 1.96–2.09 Å
   O: 1 P at 1.49–1.55 Å, 0 to 1 Li at 1.93–2.45 Å, 1 W at 1.96–2.09 Å
c) C2, 230.8 Å³ per formula unit, energy above the lowest 11.2 kJ/mol
   Li: 4 O at 2.03–2.47 Å
   P: 4 O at 1.50–1.54 Å
   W: 6 O at 1.96–2.07 Å
   O: 1 P at 1.50–1.54 Å, 1 W at 1.96–2.07 Å, 0 to 1 Li at 2.03–2.47 Å
d) Pbcm, 246.5 Å³ per formula unit, energy above the lowest 48.3 kJ/mol
   Li: 3 O at 2.02–2.15 Å
   P: 4 O at 1.50–1.59 Å
   W: 6 O at 1.88–2.07 Å
   O: 0 to 2 P at 1.50–1.59 Å, 0 to 2 W at 1.88–2.07 Å, 0 to 1 Li at 2.02–2.15 Å


Crystal structures of Li2WP5O15 (±15 kJ/mol)

A) Cc, 274.6 Å³ per formula unit, energy above the lowest 76.3 kJ/mol; a = 7.459 Å, b = 11.177 Å, c = 13.508 Å, β = 102.7 °
   Li: 3 O at 1.81–2.05 Å
   P: 4 O at 1.46–1.63 Å
   W: 6 O at 2.04–2.22 Å
   O: 1 to 2 P at 1.46–1.63 Å, 0 to 1 W at 2.04–2.22 Å, 0 to 2 Li at 1.81–2.05 Å
B) P2_1/m, 297.2 Å³ per formula unit, energy above the lowest 0.0 kJ/mol; a = 5.201 Å, b = 13.562 Å, c = 8.818 Å, β = 107.1 °
   Li: 3 O at 1.89–1.99 Å
   P: 4 O at 1.46–1.61 Å
   W: 6 O at 2.10 Å
   O: 1 to 2 P at 1.46–1.61 Å, 0 to 2 Li at 1.89–1.99 Å, 0 to 1 W at 2.10 Å


Crystal structures of MgWP2O7 (±1.7 kcal/mol)

a) P-1, 123.9 Å³ per formula unit, energy above the lowest 0.0 kcal/mol; a = 5.428 Å, b = 6.317 Å, c = 7.863 Å, α = 87.7 °, β = 89.9 °, γ = 67.0 °
   Mg: 5 O at 1.96–2.14 Å
   P: 4 O at 1.49–1.59 Å
   W: 4 O at 2.05–2.18 Å, 1 W at 2.27 Å
   O: 1 to 2 P at 1.49–1.59 Å, 0 to 1 W at 2.05–2.18 Å, 0 to 2 Mg at 1.96–2.14 Å
b) P2_1/c, 135.6 Å³ per formula unit, energy above the lowest 24.2 kcal/mol; a = 6.420 Å, b = 8.166 Å, c = 10.880 Å, β = 108.1 °
   Mg: 5 O at 1.94–2.29 Å
   P: 4 O at 1.48–1.59 Å
   W: 4 O at 1.98–2.25 Å, 1 W at 2.30 Å
   O: 1 to 2 P at 1.48–1.59 Å, 0 to 1 Mg at 1.94–2.29 Å, 0 to 1 W at 1.98–2.25 Å
c) P-1, 131.4 Å³ per formula unit, energy above the lowest 20.0 kcal/mol; a = 6.218 Å, b = 6.667 Å, c = 7.199 Å, α = 71.9 °, β = 67.9 °, γ = 85.0 °
   Mg: 5 O at 1.95–2.22 Å
   P: 4 O at 1.50–1.59 Å
   W: 4 O at 2.05–2.19 Å, 1 W at 2.23 Å
   O: 1 to 2 P at 1.50–1.59 Å, 0 to 1 W at 2.05–2.19 Å, 0 to 2 Mg at 1.95–2.22 Å


Crystal structures of WP4O12 (±7 meV/atom)

1) C2/c, 227.7 Å³ per formula unit, relative energy 0 meV/atom
   P: 4 O at 1.45–1.61 Å
   W: 6 O at 1.96–2.05 Å
   O: 1 to 2 P at 1.45–1.61 Å, 0 to 1 W at 1.96–2.05 Å
2) P2_1, 253.1 Å³ per formula unit, relative energy 24 meV/atom
   P: 4 O at 1.44–1.64 Å
   W: 6 O at 1.97–2.06 Å
   O: 1 to 2 P at 1.44–1.64 Å, 0 to 1 W at 1.97–2.06 Å
3) P2_1/c, 234.8 Å³ per formula unit, relative energy 13 meV/atom
   P: 4 O at 1.44–1.63 Å
   W: 6 O at 1.97–2.07 Å
   O: 1 to 2 P at 1.44–1.63 Å, 0 to 1 W at 1.97–2.07 Å